Reactions of Dy2O3 with oxides of the 3d metals (calculated, ±8 kJ/mol)

element  reaction                   reaction energy per formula unit formed (kJ/mol)
Sc       Sc2O3 + Dy2O3 -> 2 DyScO3  -2
Cr       Cr2O3 + Dy2O3 -> 2 DyCrO3  -37
Fe       Fe2O3 + Dy2O3 -> 2 DyFeO3  -25